Crystal structure (computed, ±0.03 eV/atom)

BaCaP4O12
Space group P2_1/c (No. 14), 72 atoms in the conventional cell
Cell: a = 7.205 Å, b = 9.176 Å, c = 16.670 Å, β = 114.61 °
Ba ×4 at 0.3511 0.3934 0.3664; neighbours 9 O at 2.65–3.12 Å
Ca ×4 at 0.8457 0.2605 0.8444; neighbours 7 O at 2.28–3.13 Å
P ×4 at 0.8039 0.0164 0.6718; neighbours 4 O at 1.48–1.59 Å
P ×4 at 0.5889 0.6020 0.8238; neighbours 4 O at 1.49–1.59 Å
P ×4 at 0.8148 0.8413 0.9384; neighbours 4 O at 1.47–1.61 Å
P ×4 at 0.7752 0.2498 0.0426; neighbours 4 O at 1.48–1.59 Å
O ×4 at 0.2672 0.0004 0.6909; neighbours 1 P at 1.49 Å, 1 Ca at 2.34 Å, 1 Ba at 2.90 Å
O ×4 at 0.2861 0.7255 0.0532; neighbours 1 P at 1.49 Å, 1 Ca at 2.28 Å, 1 Ba at 2.84 Å
O ×4 at 0.8002 0.4070 0.0857; neighbours 2 P at 1.59 Å
O ×4 at 0.2968 0.1860 0.5859; neighbours 2 P at 1.58–1.60 Å
O ×4 at 0.0785 0.8957 0.2481; neighbours 1 P at 1.49 Å, 1 Ca at 2.33 Å, 1 Ba at 2.88 Å
O ×4 at 0.9989 0.1844 0.0891; neighbours 2 P at 1.59–1.61 Å
O ×4 at 0.6362 0.1561 0.0654; neighbours 1 P at 1.48 Å, 2 Ba at 2.65–3.12 Å
O ×4 at 0.5689 0.4902 0.1534; neighbours 2 P at 1.59 Å
O ×4 at 0.1342 0.3634 0.8323; neighbours 1 P at 1.48 Å, 1 Ca at 2.37 Å, 1 Ba at 2.75 Å
O ×4 at 0.1111 0.1486 0.9639; neighbours 1 P at 1.49 Å, 1 Ca at 2.35 Å, 1 Ba at 2.85 Å
O ×4 at 0.6909 0.9605 0.8824; neighbours 1 P at 1.47 Å, 1 Ba at 2.70 Å, 1 Ca at 3.13 Å
O ×4 at 0.4840 0.7057 0.7501; neighbours 1 P at 1.49 Å, 1 Ca at 2.29 Å, 1 Ba at 2.82 Å
Volume 250.5 Å³ per formula unit, formation energy -2.866 eV/atom

Crystal structure (±3 kJ/mol per atom)

### BaCaPrSbO6
Space group F-43m (No. 216), 40 atoms in the conventional cell
Cell: a = 8.474 Å
Ba ×4 at 0.7500 0.2500 0.2500; neighbours 12 O at 3.00 Å
Ca ×4 at 0.7500 0.2500 0.7500; neighbours 12 O at 3.00 Å
Pr ×4 at 0.5000 0.0000 0.5000; neighbours 6 O at 2.27 Å
Sb ×4 at 0.0000 0.0000 0.5000; neighbours 6 O at 1.96 Å
O ×24 at 0.7682 0.0000 0.5000; neighbours 1 Sb at 1.96 Å, 1 Pr at 2.27 Å, 2 Ca at 3.00 Å, 2 Ba at 3.00 Å
Volume 152.1 Å³ per formula unit, formation energy -2724 kJ/mol
Same arrangement of atoms: KFeBiWO6, NaEuDySbO6, KTbEuGeO6, NaEuHfTiO6